## Crystal structure (computed, ±0.03 eV/atom)

SrB6O14
Space group Pc (No. 7), 84 atoms in the conventional cell
Cell: a = 9.780 Å, b = 8.438 Å, c = 14.910 Å, β = 122.49 °
Sr ×2 at 0.2006 0.9992 0.6894; neighbours 11 O at 2.56–3.33 Å
Sr ×2 at 0.7995 0.4992 0.8105; neighbours 11 O at 2.56–3.33 Å
B ×2 at 0.8581 0.9142 0.7140; neighbours 4 O at 1.44–1.54 Å
B ×2 at 0.1421 0.4143 0.7860; neighbours 4 O at 1.44–1.54 Å
B ×2 at 0.5866 0.9078 0.7073; neighbours 4 O at 1.44–1.55 Å
B ×2 at 0.4135 0.4077 0.7926; neighbours 4 O at 1.44–1.55 Å
B ×2 at 0.6016 0.9376 0.5507; neighbours 3 O at 1.33–1.45 Å
B ×2 at 0.3986 0.4376 0.9492; neighbours 3 O at 1.33–1.46 Å
B ×2 at 0.1875 0.6225 0.6745; neighbours 4 O at 1.43–1.54 Å
B ×2 at 0.8126 0.1225 0.8254; neighbours 4 O at 1.43–1.54 Å
B ×2 at 0.4729 0.6608 0.7336; neighbours 3 O at 1.36 Å
B ×2 at 0.5272 0.1608 0.7663; neighbours 3 O at 1.36 Å
B ×2 at 0.9888 0.6601 0.7225; neighbours 3 O at 1.36 Å
B ×2 at 0.0115 0.1601 0.7775; neighbours 3 O at 1.36 Å
O ×2 at 0.0072 0.0015 0.7582; neighbours 2 B at 1.36–1.44 Å, 1 Sr at 2.59 Å
O ×2 at 0.9930 0.5015 0.7417; neighbours 2 B at 1.36–1.44 Å, 1 Sr at 2.59 Å
O ×2 at 0.4901 0.0087 0.7303; neighbours 2 B at 1.36–1.44 Å, 1 Sr at 2.56 Å
O ×2 at 0.5100 0.5087 0.7696; neighbours 2 B at 1.36–1.44 Å, 1 Sr at 2.56 Å
O ×2 at 0.4812 0.5278 0.5623; neighbours 1 O at 1.33 Å, 1 B at 1.46 Å, 1 Sr at 3.33 Å
O ×2 at 0.5190 0.0278 0.9377; neighbours 1 O at 1.33 Å, 1 B at 1.45 Å, 1 Sr at 3.33 Å
O ×2 at 0.0664 0.9321 0.4863; neighbours 1 O at 1.32 Å, 1 Sr at 2.63 Å
O ×2 at 0.9335 0.4314 0.0135; neighbours 1 O at 1.32 Å, 1 Sr at 2.63 Å
O ×2 at 0.0923 0.5726 0.5566; neighbours 1 O at 1.32 Å, 1 B at 1.54 Å, 1 Sr at 3.28 Å
O ×2 at 0.9077 0.0727 0.9434; neighbours 1 O at 1.32 Å, 1 B at 1.54 Å, 1 Sr at 3.28 Å
O ×2 at 0.4005 0.2492 0.7515; neighbours 2 B at 1.36–1.45 Å, 1 Sr at 2.68 Å
O ×2 at 0.5996 0.7492 0.7484; neighbours 2 B at 1.36–1.45 Å, 1 Sr at 2.68 Å
O ×2 at 0.3192 0.7174 0.6888; neighbours 2 B at 1.36–1.43 Å, 1 Sr at 2.65 Å
O ×2 at 0.6809 0.2175 0.8111; neighbours 2 B at 1.36–1.43 Å, 1 Sr at 2.65 Å
O ×2 at 0.1128 0.2471 0.7611; neighbours 2 B at 1.36–1.45 Å, 1 Sr at 2.69 Å
O ×2 at 0.8875 0.7471 0.7390; neighbours 2 B at 1.36–1.45 Å, 1 Sr at 2.69 Å
O ×2 at 0.0896 0.7232 0.6951; neighbours 2 B at 1.36–1.43 Å, 1 Sr at 2.59 Å
O ×2 at 0.9106 0.2232 0.8049; neighbours 2 B at 1.36–1.43 Å, 1 Sr at 2.59 Å
O ×2 at 0.7624 0.9423 0.6001; neighbours 2 B at 1.33–1.45 Å
O ×2 at 0.2378 0.4424 0.8999; neighbours 2 B at 1.33–1.45 Å
O ×2 at 0.5149 0.9072 0.5932; neighbours 2 B at 1.33–1.45 Å
O ×2 at 0.4852 0.4071 0.9067; neighbours 2 B at 1.33–1.45 Å
O ×2 at 0.0716 0.2461 0.5266; neighbours 1 O at 1.21 Å, 1 Sr at 2.92 Å
O ×2 at 0.9252 0.7457 0.9745; neighbours 1 O at 1.21 Å, 1 Sr at 2.93 Å
O ×2 at 0.6335 0.4827 0.6033; neighbours 1 O at 1.33 Å, 1 Sr at 2.61 Å
O ×2 at 0.3668 0.9827 0.8966; neighbours 1 O at 1.33 Å, 1 Sr at 2.61 Å
O ×2 at 0.7602 0.9753 0.7605; neighbours 3 B at 1.49–1.55 Å
O ×2 at 0.2400 0.4753 0.7394; neighbours 3 B at 1.49–1.55 Å
Volume 259.5 Å³ per formula unit, formation energy -2.210 eV/atom